Relaxed crystal structure (computed, ±0.03 eV/atom)

### Na4TiSe4
Space group C2/c (No. 15), 144 atoms in the conventional cell
Cell: a = 27.829 Å, b = 7.305 Å, c = 21.434 Å, β = 123.71 °
Na ×8 at 0.1643 0.5076 0.6850; neighbours 6 Se at 2.88–3.54 Å
Na ×8 at 0.3417 0.5186 0.8245; neighbours 6 Se at 2.94–3.31 Å
Na ×8 at 0.3492 0.7761 0.5640; neighbours 6 Se at 2.88–3.22 Å
Na ×8 at 0.1865 0.6172 0.8665; neighbours 5 Se at 2.85–3.29 Å
Na ×8 at 0.3284 0.2690 0.4784; neighbours 6 Se at 2.92–3.68 Å
Na ×8 at 0.0747 0.0403 0.2774; neighbours 5 Se at 2.93–3.09 Å
Na ×8 at 0.5387 0.9281 0.7122; neighbours 5 Se at 2.84–3.12 Å
Na ×8 at 0.4515 0.7228 0.4922; neighbours 5 Se at 2.94–3.24 Å
Ti ×8 at 0.4710 0.3106 0.5974; neighbours 4 Se at 2.37–2.41 Å
Ti ×8 at 0.2394 0.9170 0.3709; neighbours 4 Se at 2.35–2.42 Å
Se ×8 at 0.0709 0.2656 0.1615; neighbours 1 Ti at 2.38 Å, 5 Na at 2.84–3.08 Å
Se ×8 at 0.9660 0.8846 0.1341; neighbours 1 Ti at 2.39 Å, 5 Na at 2.89–3.09 Å
Se ×8 at 0.4279 0.2868 0.4665; neighbours 1 Ti at 2.37 Å, 5 Na at 2.92–3.54 Å
Se ×8 at 0.4212 0.1214 0.6364; neighbours 1 Ti at 2.41 Å, 6 Na at 2.96–3.12 Å
Se ×8 at 0.2365 0.0153 0.4733; neighbours 1 Ti at 2.35 Å, 6 Na at 2.96–3.29 Å
Se ×8 at 0.2451 0.8088 0.8119; neighbours 1 Ti at 2.42 Å, 6 Na at 2.85–3.31 Å
Se ×8 at 0.1521 0.2554 0.7870; neighbours 1 Ti at 2.42 Å, 6 Na at 2.92–3.22 Å
Se ×8 at 0.3231 0.2596 0.9142; neighbours 1 Ti at 2.36 Å, 5 Na at 2.88–3.68 Å
Volume 226.5 Å³ per formula unit, formation energy -1.302 eV/atom